Crystal structure (calculated, ±0.7 kcal/mol per atom)

### Cu3AsS4
Space group Pm (No. 6), 8 atoms in the conventional cell
Cell: a = 5.948 Å, b = 3.805 Å, c = 6.691 Å, β = 90.12 °
Cu ×1; neighbours 4 S at 2.23–2.80 Å
Cu ×1; neighbours 4 S at 2.28–2.33 Å
Cu ×1; neighbours 3 S at 2.19–2.25 Å
As ×1; neighbours 4 S at 2.18–2.29 Å
S ×1; neighbours 1 As at 2.18 Å, 3 Cu at 2.33–2.80 Å
S ×1; neighbours 1 As at 2.22 Å, 3 Cu at 2.25–2.32 Å
S ×1; neighbours 2 As at 2.29 Å, 1 Cu at 2.30 Å
S ×1; neighbours 4 Cu at 2.19–2.28 Å
Volume 151.4 Å³ per formula unit, formation energy -28 kcal/mol

* * *

Crystal structures (±0.03 eV per atom)

Cu3AsS4
Space group Pmn2_1 (No. 31), 16 atoms in the conventional cell
Cell: a = 7.363 Å, b = 6.400 Å, c = 6.125 Å
Cu ×2 at 0.5000 0.8466 0.9985; neighbours 4 S at 2.29–2.33 Å
Cu ×4 at 0.2525 0.6743 0.4900; neighbours 4 S at 2.28–2.31 Å
As ×2 at 0.5000 0.1723 0.4996; neighbours 4 S at 2.19 Å
S ×4 at 0.2553 0.3357 0.6186; neighbours 1 As at 2.21 Å, 3 Cu at 2.28–2.33 Å
S ×2 at 0.5000 0.8510 0.6243; neighbours 1 As at 2.19 Å, 3 Cu at 2.29 Å
S ×2 at 0.0000 0.8221 0.6406; neighbours 1 As at 2.20 Å, 3 Cu at 2.28 Å
Volume 144.3 Å³ per formula unit, formation energy −2.58 eV per formula unit

Cu3AsS4
Space group P-43m (No. 215), 8 atoms in the conventional cell
Cell: a = 5.243 Å
Cu ×3 at 0.5000 0.0000 0.0000; neighbours 4 S at 2.29 Å
As ×1 at 0.5000 0.5000 0.5000; neighbours 4 S at 2.22 Å
S ×4 at 0.7447 0.2553 0.2553; neighbours 1 As at 2.22 Å, 3 Cu at 2.29 Å
Volume 144.1 Å³ per formula unit, formation energy −2.36 eV per formula unit
Same arrangement of atoms: CrGa3P4, MgZn3S4, AlB3N4, CaZn3Se4